## Relaxed crystal structures (computed, ±0.03 eV per atom)

Li2Ni2MnO6
Space group Cmce (No. 64), 44 atoms in the conventional cell
Cell: a = 8.305 Å, b = 5.061 Å, c = 9.834 Å
Li ×8 at 0.2500 0.3792 0.2500; neighbours 4 O at 1.97–2.03 Å
Mn ×4 at 0.0000 0.0000 0.5000; neighbours 6 O at 1.90–1.92 Å
Ni ×8 at 0.3353 0.5000 0.0000; neighbours 6 O at 1.88–2.11 Å
O ×16 at 0.3306 0.3601 0.6080; neighbours 2 Ni at 1.88–2.11 Å, 1 Mn at 1.90 Å, 2 Li at 1.97–2.03 Å
O ×8 at 0.0000 0.1697 0.0970; neighbours 2 Ni at 1.88 Å, 1 Mn at 1.92 Å
Volume 103.3 Å³ per formula unit, formation energy −17.78 eV per formula unit

Li8Ni4Mn12O31
Space group P1 (No. 1), 55 atoms in the conventional cell
Cell: a = 8.156 Å, b = 8.157 Å, c = 8.158 Å, α = 90.53 °, β = 90.29 °, γ = 90.31 °
Li ×1 at 0.9968 0.0092 0.0005; neighbours 4 O at 1.90–1.96 Å
Li ×1 at 0.7226 0.2105 0.7157; neighbours 3 O at 1.84–1.87 Å
Li ×1 at 0.2480 0.7462 0.7458; neighbours 4 O at 1.93–1.96 Å
Li ×1 at 0.0044 0.5053 0.5070; neighbours 4 O at 1.90–1.97 Å
Li ×1 at 0.4989 0.9935 0.4950; neighbours 4 O at 1.91–1.96 Å
Li ×1 at 0.7477 0.7504 0.2507; neighbours 4 O at 1.95–1.97 Å
Li ×1 at 0.2521 0.2528 0.2468; neighbours 4 O at 1.94–1.97 Å
Li ×1 at 0.5020 0.4999 0.0060; neighbours 4 O at 1.94 Å
Mn ×1 at 0.3740 0.1211 0.8732; neighbours 6 O at 1.87–1.94 Å
Mn ×1 at 0.6224 0.8745 0.8755; neighbours 6 O at 1.83–1.96 Å
Mn ×1 at 0.8746 0.6375 0.8767; neighbours 5 O at 1.88–2.02 Å
Mn ×1 at 0.1302 0.1244 0.6215; neighbours 6 O at 1.87–1.93 Å
Mn ×1 at 0.3797 0.3720 0.6246; neighbours 6 O at 1.87–1.94 Å
Mn ×1 at 0.6259 0.6234 0.6293; neighbours 6 O at 1.87–1.94 Å
Mn ×1 at 0.1239 0.8779 0.3699; neighbours 6 O at 1.88–1.94 Å
Mn ×1 at 0.8784 0.1287 0.3773; neighbours 6 O at 1.88–1.94 Å
Mn ×1 at 0.6304 0.3743 0.3817; neighbours 6 O at 1.88–1.93 Å
Mn ×1 at 0.3708 0.8748 0.1202; neighbours 6 O at 1.88–1.94 Å
Mn ×1 at 0.1225 0.6278 0.1225; neighbours 6 O at 1.87–1.93 Å
Mn ×1 at 0.8779 0.3797 0.1390; neighbours 5 O at 1.89–2.04 Å
Ni ×1 at 0.1414 0.3784 0.8754; neighbours 5 O at 1.98–2.04 Å
Ni ×1 at 0.8750 0.8756 0.6246; neighbours 6 O at 2.03–2.07 Å
Ni ×1 at 0.3753 0.6242 0.3743; neighbours 6 O at 2.05 Å
Ni ×1 at 0.6247 0.1253 0.1286; neighbours 6 O at 2.05–2.06 Å
O ×1 at 0.1043 0.6182 0.8887; neighbours 2 Mn at 1.88–1.91 Å, 1 Li at 1.96 Å, 1 Ni at 1.98 Å
O ×1 at 0.3826 0.8858 0.8849; neighbours 3 Mn at 1.92–1.96 Å, 1 Li at 1.93 Å
O ×1 at 0.8461 0.8832 0.8726; neighbours 2 Mn at 1.83–2.02 Å, 1 Li at 1.90 Å, 1 Ni at 2.04 Å
O ×1 at 0.6043 0.1043 0.8774; neighbours 1 Li at 1.86 Å, 2 Mn at 1.88 Å, 1 Ni at 2.06 Å
O ×1 at 0.6373 0.6370 0.8648; neighbours 3 Mn at 1.93–1.94 Å, 1 Li at 1.95 Å
O ×1 at 0.3814 0.3518 0.8589; neighbours 2 Mn at 1.89–1.92 Å, 1 Li at 1.95 Å, 1 Ni at 1.98 Å
O ×1 at 0.1415 0.1297 0.8520; neighbours 2 Mn at 1.88–1.91 Å, 1 Li at 1.96 Å, 1 Ni at 2.04 Å
O ×1 at 0.8576 0.6262 0.6467; neighbours 2 Mn at 1.88 Å, 1 Li at 1.93 Å, 1 Ni at 2.05 Å
O ×1 at 0.6232 0.8525 0.6419; neighbours 2 Mn at 1.87–1.91 Å, 1 Li at 1.95 Å, 1 Ni at 2.07 Å
O ×1 at 0.3658 0.1348 0.6359; neighbours 3 Mn at 1.93 Å, 1 Li at 1.96 Å
O ×1 at 0.3925 0.6011 0.6249; neighbours 2 Mn at 1.87–1.91 Å, 1 Li at 1.94 Å, 1 Ni at 2.06 Å
O ×1 at 0.1499 0.3580 0.6275; neighbours 2 Mn at 1.88–1.91 Å, 1 Li at 1.96 Å, 1 Ni at 2.03 Å
O ×1 at 0.6145 0.3862 0.6181; neighbours 1 Li at 1.87 Å, 3 Mn at 1.92–1.94 Å
O ×1 at 0.9013 0.1226 0.6095; neighbours 1 Li at 1.84 Å, 2 Mn at 1.87–1.90 Å, 1 Ni at 2.03 Å
O ×1 at 0.1266 0.8921 0.6002; neighbours 2 Mn at 1.88–1.90 Å, 1 Li at 1.96 Å, 1 Ni at 2.07 Å
O ×1 at 0.6252 0.6070 0.3996; neighbours 2 Mn at 1.88–1.90 Å, 1 Li at 1.97 Å, 1 Ni at 2.05 Å
O ×1 at 0.3985 0.3738 0.3935; neighbours 2 Mn at 1.89 Å, 1 Li at 1.94 Å, 1 Ni at 2.06 Å
O ×1 at 0.1155 0.1147 0.3859; neighbours 3 Mn at 1.93 Å, 1 Li at 1.95 Å
O ×1 at 0.6482 0.1407 0.3803; neighbours 2 Mn at 1.88–1.91 Å, 1 Li at 1.95 Å, 1 Ni at 2.06 Å
O ×1 at 0.8927 0.8971 0.3740; neighbours 2 Mn at 1.89 Å, 1 Li at 1.95 Å, 1 Ni at 2.06 Å
O ×1 at 0.8625 0.3611 0.3877; neighbours 3 Mn at 1.90–2.04 Å, 1 Li at 1.90 Å
O ×1 at 0.1245 0.6474 0.3547; neighbours 2 Mn at 1.88–1.90 Å, 1 Li at 1.97 Å, 1 Ni at 2.06 Å
O ×1 at 0.3566 0.8744 0.3497; neighbours 2 Mn at 1.88–1.91 Å, 1 Li at 1.91 Å, 1 Ni at 2.06 Å
O ×1 at 0.6435 0.3746 0.1516; neighbours 2 Mn at 1.88–1.92 Å, 1 Li at 1.95 Å, 1 Ni at 2.05 Å
O ×1 at 0.8746 0.1484 0.1462; neighbours 2 Mn at 1.89 Å, 1 Li at 1.92 Å, 1 Ni at 2.05 Å
O ×1 at 0.1339 0.8633 0.1329; neighbours 3 Mn at 1.92 Å, 1 Li at 1.96 Å
O ×1 at 0.1093 0.3965 0.1168; neighbours 2 Mn at 1.89 Å, 1 Li at 1.97 Å, 1 Ni at 1.99 Å
O ×1 at 0.3516 0.6423 0.1236; neighbours 2 Mn at 1.87–1.90 Å, 1 Li at 1.94 Å, 1 Ni at 2.06 Å
O ×1 at 0.8864 0.6122 0.1098; neighbours 3 Mn at 1.91–1.93 Å, 1 Li at 1.97 Å
O ×1 at 0.6004 0.8757 0.1079; neighbours 2 Mn at 1.88–1.90 Å, 1 Li at 1.97 Å, 1 Ni at 2.05 Å
O ×1 at 0.3736 0.1076 0.1022; neighbours 2 Mn at 1.87–1.91 Å, 1 Li at 1.94 Å, 1 Ni at 2.06 Å
Volume 542.7 Å³ per formula unit, formation energy −107.43 eV per formula unit

Li4Ni5MnO12
Space group C2 (No. 5), 44 atoms in the conventional cell
Cell: a = 5.018 Å, b = 8.303 Å, c = 9.793 Å, β = 95.90 °
Li ×4 at 0.6460 0.3633 0.7561; neighbours 5 O at 2.02–2.13 Å
Li ×4 at 0.1359 0.2071 0.7558; neighbours 5 O at 1.99–2.19 Å
Mn ×2 at 0.0000 0.0222 0.0000; neighbours 6 O at 1.89–1.91 Å
Ni ×2 at 0.0000 0.7976 0.5000; neighbours 6 O at 1.86–2.08 Å
Ni ×2 at 0.0000 0.3565 0.0000; neighbours 6 O at 1.87–2.10 Å
Ni ×2 at 0.0000 0.6870 0.0000; neighbours 6 O at 1.86–2.10 Å
Ni ×2 at 0.0000 0.1303 0.5000; neighbours 6 O at 1.86–1.90 Å
Ni ×2 at 0.0000 0.4646 0.5000; neighbours 6 O at 1.87–2.08 Å
O ×4 at 0.6595 0.3513 0.1086; neighbours 2 Ni at 1.86–2.10 Å, 1 Mn at 1.90 Å, 2 Li at 1.99–2.13 Å
O ×4 at 0.1537 0.6323 0.4016; neighbours 3 Ni at 1.89 Å, 1 Li at 2.05 Å
O ×4 at 0.1198 0.2988 0.3931; neighbours 3 Ni at 1.87–2.08 Å, 2 Li at 1.99–2.04 Å
O ×4 at 0.3806 0.4643 0.6058; neighbours 3 Ni at 1.86–2.08 Å, 1 Li at 2.06 Å
O ×4 at 0.1604 0.1911 0.1081; neighbours 2 Ni at 1.87–2.10 Å, 1 Mn at 1.89 Å, 2 Li at 2.10–2.12 Å
O ×4 at 0.1946 0.5215 0.1016; neighbours 2 Ni at 1.90 Å, 1 Mn at 1.91 Å, 2 Li at 2.02–2.19 Å
Volume 202.9 Å³ per formula unit, formation energy −32.73 eV per formula unit

LiNi2Mn3O8
Space group Cm (No. 8), 28 atoms in the conventional cell
Cell: a = 10.190 Å, b = 5.721 Å, c = 5.814 Å, β = 124.28 °
Li ×2 at 0.8863 0.5000 0.3959; neighbours 4 O at 1.94–2.04 Å
Mn ×2 at 0.6162 0.0000 0.1099; neighbours 4 O at 1.98–2.01 Å
Mn ×4 at 0.7472 0.2538 0.7467; neighbours 6 O at 1.88–1.93 Å, 1 Mn at 2.82 Å
Ni ×2 at 0.5003 0.5000 0.2521; neighbours 6 O at 2.03–2.06 Å
Ni ×2 at 0.5002 0.5000 0.7478; neighbours 6 O at 1.88–2.15 Å
O ×4 at 0.9747 0.2243 0.9585; neighbours 2 Ni at 1.89–2.03 Å, 2 Mn at 1.92–1.98 Å
O ×2 at 0.7580 0.0000 0.9754; neighbours 3 Mn at 1.93–1.99 Å, 1 Ni at 2.05 Å
O ×2 at 0.7471 0.0000 0.5279; neighbours 3 Mn at 1.93–2.01 Å, 1 Ni at 2.14 Å
O ×2 at 0.7544 0.5000 0.9724; neighbours 2 Mn at 1.90 Å, 1 Li at 2.04 Å, 1 Ni at 2.15 Å
O ×2 at 0.7442 0.5000 0.5257; neighbours 2 Mn at 1.90 Å, 1 Li at 1.97 Å, 1 Ni at 2.06 Å
O ×4 at 0.5247 0.2715 0.5412; neighbours 1 Mn at 1.88 Å, 2 Ni at 1.88–2.03 Å, 1 Li at 1.94 Å
Volume 140.0 Å³ per formula unit, formation energy −24.91 eV per formula unit

Li4Ni3MnP4O16
Space group Pm (No. 6), 28 atoms in the conventional cell
Cell: a = 4.665 Å, b = 5.879 Å, c = 10.086 Å, β = 90.05 °
Li ×2 at 0.9980 0.7496 0.0040; neighbours 6 O at 2.06–2.13 Å
Li ×2 at 0.5022 0.2490 0.4954; neighbours 6 O at 2.06–2.18 Å
Mn ×1 at 0.0197 0.5000 0.7226; neighbours 6 O at 2.09–2.23 Å
Ni ×1 at 0.9831 0.0000 0.2732; neighbours 6 O at 2.05–2.13 Å
Ni ×1 at 0.5173 0.0000 0.7778; neighbours 6 O at 2.04–2.13 Å
Ni ×1 at 0.4798 0.5000 0.2235; neighbours 6 O at 2.01–2.14 Å
P ×1 at 0.9151 0.5000 0.4005; neighbours 4 O at 1.52–1.56 Å
P ×1 at 0.5801 0.5000 0.9130; neighbours 4 O at 1.51–1.56 Å
P ×1 at 0.4162 0.0000 0.0939; neighbours 4 O at 1.52–1.56 Å
P ×1 at 0.0891 0.0000 0.5921; neighbours 4 O at 1.52–1.55 Å
O ×1 at 0.7929 0.5000 0.5417; neighbours 1 P at 1.53 Å, 2 Li at 2.06 Å, 1 Mn at 2.11 Å
O ×2 at 0.7761 0.7081 0.3302; neighbours 1 P at 1.56 Å, 2 Ni at 2.05–2.14 Å, 1 Li at 2.12 Å
O ×1 at 0.7641 0.0000 0.6009; neighbours 1 P at 1.52 Å, 1 Ni at 2.12 Å, 2 Li at 2.18 Å
O ×1 at 0.7415 0.0000 0.0991; neighbours 1 P at 1.52 Å, 1 Ni at 2.09 Å, 2 Li at 2.13 Å
O ×2 at 0.7150 0.7082 0.8413; neighbours 1 P at 1.56 Å, 1 Ni at 2.05 Å, 1 Li at 2.12 Å, 1 Mn at 2.23 Å
O ×1 at 0.7065 0.5000 0.0538; neighbours 1 P at 1.54 Å, 1 Ni at 2.01 Å, 2 Li at 2.06 Å
O ×1 at 0.2951 0.0000 0.9521; neighbours 1 P at 1.54 Å, 1 Ni at 2.04 Å, 2 Li at 2.09 Å
O ×2 at 0.2758 0.2067 0.1655; neighbours 1 P at 1.56 Å, 2 Ni at 2.05–2.13 Å, 1 Li at 2.10 Å
O ×1 at 0.2556 0.5000 0.9105; neighbours 1 P at 1.51 Å, 2 Li at 2.12 Å, 1 Mn at 2.19 Å
O ×1 at 0.2407 0.5000 0.3976; neighbours 1 P at 1.52 Å, 1 Ni at 2.08 Å, 2 Li at 2.15 Å
O ×2 at 0.2335 0.2047 0.6629; neighbours 1 P at 1.55 Å, 1 Mn at 2.09 Å, 1 Li at 2.12 Å, 1 Ni at 2.13 Å
O ×1 at 0.2020 0.0000 0.4491; neighbours 1 P at 1.54 Å, 1 Ni at 2.05 Å, 2 Li at 2.08 Å
Volume 276.6 Å³ per formula unit, formation energy −66.45 eV per formula unit

Li6Ni3MnP6O24
Space group P1 (No. 1), 40 atoms in the conventional cell
Cell: a = 8.113 Å, b = 8.164 Å, c = 8.581 Å, α = 89.87 °, β = 62.25 °, γ = 60.22 °
Li ×1 at 0.1894 0.7496 0.1664; neighbours 5 O at 1.95–2.43 Å
Li ×1 at 0.5503 0.0894 0.1673; neighbours 5 O at 1.91–2.45 Å
Li ×1 at 0.0699 0.4302 0.4693; neighbours 3 O at 2.06–2.11 Å
Li ×1 at 0.5759 0.8450 0.6489; neighbours 4 O at 1.84–2.03 Å
Li ×1 at 0.8110 0.2717 0.8213; neighbours 5 O at 1.92–2.46 Å
Li ×1 at 0.0776 0.6443 0.8427; neighbours 5 O at 1.96–2.48 Å
Mn ×1 at 0.3019 0.8581 0.5288; neighbours 6 O at 1.83–1.95 Å
Ni ×1 at 0.6795 0.1680 0.4611; neighbours 6 O at 1.84–1.90 Å
Ni ×1 at 0.2722 0.3713 0.0702; neighbours 6 O at 1.97–2.12 Å
Ni ×1 at 0.6992 0.6532 0.9274; neighbours 6 O at 2.03–2.14 Å
P ×1 at 0.7821 0.7724 0.2585; neighbours 4 O at 1.51–1.56 Å
P ×1 at 0.1872 0.0563 0.2546; neighbours 4 O at 1.50–1.59 Å
P ×1 at 0.5057 0.4591 0.2515; neighbours 4 O at 1.52–1.56 Å
P ×1 at 0.4851 0.5533 0.7397; neighbours 4 O at 1.51–1.55 Å
P ×1 at 0.7899 0.9699 0.7399; neighbours 4 O at 1.51–1.56 Å
P ×1 at 0.2078 0.2550 0.7354; neighbours 4 O at 1.49–1.57 Å
O ×1 at 0.1709 0.3274 0.9152; neighbours 1 P at 1.49 Å, 1 Ni at 1.97 Å, 1 Li at 2.48 Å
O ×1 at 0.3319 0.5586 0.9324; neighbours 1 P at 1.52 Å, 2 Li at 1.96–2.32 Å, 1 Ni at 2.04 Å
O ×1 at 0.7012 0.9944 0.2971; neighbours 1 P at 1.56 Å, 1 Ni at 1.88 Å, 1 Li at 1.91 Å
O ×1 at 0.6041 0.1267 0.9263; neighbours 1 P at 1.52 Å, 2 Li at 1.96–2.36 Å, 1 Ni at 2.08 Å
O ×1 at 0.9969 0.6467 0.2555; neighbours 1 P at 1.51 Å, 1 Li at 1.98 Å, 1 Ni at 2.07 Å
O ×1 at 0.6107 0.7401 0.4141; neighbours 1 P at 1.56 Å, 1 Mn at 1.87 Å, 1 Li at 2.03 Å
O ×1 at 0.9979 0.0220 0.3216; neighbours 1 P at 1.54 Å, 1 Ni at 1.90 Å, 1 Li at 1.95 Å
O ×1 at 0.1194 0.2640 0.2521; neighbours 1 P at 1.50 Å, 1 Ni at 2.00 Å, 1 Li at 2.06 Å
O ×1 at 0.3698 0.3774 0.2588; neighbours 1 P at 1.53 Å, 2 Li at 1.95–2.06 Å, 1 Ni at 2.12 Å
O ×1 at 0.6681 0.3358 0.6148; neighbours 1 P at 1.55 Å, 1 Ni at 1.84 Å, 1 Li at 2.46 Å
O ×1 at 0.3231 0.6806 0.6781; neighbours 1 P at 1.54 Å, 1 Mn at 1.93 Å, 1 Li at 2.00 Å
O ×1 at 0.7047 0.9952 0.6060; neighbours 1 P at 1.56 Å, 1 Ni at 1.88 Å, 1 Li at 1.91 Å
O ×1 at 0.2754 0.0286 0.3898; neighbours 1 P at 1.59 Å, 1 Mn at 1.83 Å, 1 Li at 2.45 Å
O ×1 at 0.6723 0.3339 0.3098; neighbours 1 P at 1.54 Å, 1 Ni at 1.87 Å
O ×1 at 0.3259 0.6796 0.3737; neighbours 1 P at 1.56 Å, 1 Mn at 1.85 Å, 1 Li at 2.43 Å
O ×1 at 0.6210 0.6308 0.7381; neighbours 1 P at 1.51 Å, 1 Li at 1.84 Å, 1 Ni at 2.04 Å
O ×1 at 0.8693 0.7606 0.7490; neighbours 1 P at 1.51 Å, 1 Li at 2.02 Å, 1 Ni at 2.06 Å
O ×1 at 0.9824 0.0007 0.6732; neighbours 1 P at 1.54 Å, 1 Mn at 1.90 Å, 1 Li at 1.94 Å
O ×1 at 0.3733 0.2952 0.5784; neighbours 1 P at 1.57 Å, 1 Ni at 1.84 Å
O ×1 at 0.9971 0.3795 0.7273; neighbours 1 P at 1.53 Å, 2 Li at 1.97–2.11 Å, 1 Ni at 2.14 Å
O ×1 at 0.3768 0.8932 0.0743; neighbours 1 P at 1.51 Å, 1 Ni at 2.03 Å, 1 Li at 2.23 Å
O ×1 at 0.2838 0.0360 0.6970; neighbours 1 P at 1.55 Å, 1 Li at 1.91 Å, 1 Mn at 1.95 Å
O ×1 at 0.6417 0.4616 0.0569; neighbours 1 P at 1.52 Å, 1 Li at 1.92 Å, 1 Ni at 2.03 Å
O ×1 at 0.7978 0.7337 0.0777; neighbours 1 P at 1.52 Å, 2 Li at 1.96–2.42 Å, 1 Ni at 2.06 Å
Volume 416.7 Å³ per formula unit, formation energy −89.69 eV per formula unit